Mixtures of solids and their lowest-energy products at 0 K (computed, from a machine-learned potential)

ScF3 + CrF3: no products of lower energy found
P3N5 + LuN: no products of lower energy found
7 Ga2O3 + 21 Ba ⟶ 3 BaGa4 + 14 BaO + Ba4Ga2O7   -4300 ± 80 kJ/mol
YbF3 + NbF5: no products of lower energy found